# Crystal structures (computed, machine-learned potential, ±0.7 kcal/mol per atom)

### Na8La3NbSi4P2O24
Space group P1 (No. 1), 126 atoms in the conventional cell
Cell: a = 9.194 Å, b = 9.214 Å, c = 22.333 Å, α = 91.16 °, β = 90.28 °, γ = 119.22 °
Na: neighbours 5 to 8 O at 2.19–3.04 Å
La: neighbours 7 to 9 O at 2.27–3.36 Å
Nb: neighbours 6 O at 1.92–2.10 Å
Si: neighbours 4 O at 1.59–1.70 Å
P: neighbours 4 O at 1.50–1.58 Å
O: neighbours 0 to 1 P at 1.50–1.58 Å, 0 to 4 Na at 2.19–3.04 Å, 0 to 2 La at 2.27–3.36 Å, 0 to 1 Si at 1.59–1.70 Å, 0 to 1 Nb at 1.92–2.10 Å
Volume 550.2 Å³ per formula unit, formation energy -2843 kcal/mol

### Na3LaNbSi2PO12
Space group P1 (No. 1), 40 atoms in the conventional cell
Cell: a = 8.933 Å, b = 8.988 Å, c = 9.070 Å, α = 90.48 °, β = 118.56 °, γ = 118.89 °
Na ×1 at 0.0854 0.6352 0.4666
Na ×1 at 0.9546 0.9649 0.9082
Na ×1 at 0.5265 0.2733 0.1184
Na ×1 at 0.9518 0.5473 0.7860
Na ×1 at 0.2112 0.3908 0.2975
Na ×1 at 0.4565 0.7122 0.8747
La ×1 at 0.2469 0.2978 0.6613
La ×1 at 0.3027 0.8641 0.1601
Nb ×1 at 0.7020 0.6595 0.3497
Nb ×1 at 0.6982 0.1509 0.8379
Si ×1 at 0.7754 0.5565 0.0266
Si ×1 at 0.2070 0.9341 0.7460
Si ×1 at 0.1992 0.4267 0.9968
Si ×1 at 0.4771 0.7549 0.5449
P ×1 at 0.5496 0.2964 0.4796
P ×1 at 0.7678 0.0364 0.2152
O ×1 at 0.4409 0.3452 0.5334
O ×1 at 0.5515 0.5095 0.8968
O ×1 at 0.2055 0.0850 0.8406
O ×1 at 0.1938 0.5741 0.0867
O ×1 at 0.6554 0.0974 0.2519
O ×1 at 0.3314 0.8078 0.4084
O ×1 at 0.5985 0.7160 0.4675
O ×1 at 0.4232 0.4606 0.1558
O ×1 at 0.6881 0.8380 0.2198
O ×1 at 0.7650 0.3659 0.9752
O ×1 at 0.4066 0.0433 0.7274
O ×1 at 0.6802 0.2451 0.6333
O ×1 at 0.3349 0.5794 0.5754
O ×1 at 0.1696 0.4323 0.8101
O ×1 at 0.9965 0.1553 0.3406
O ×1 at 0.9425 0.7210 0.0073
O ×1 at 0.2308 0.7986 0.8509
O ×1 at 0.4070 0.1574 0.3014
O ×1 at 0.7167 0.4700 0.4735
O ×1 at 0.8069 0.5852 0.2236
O ×1 at 0.9916 0.8231 0.5422
O ×1 at 0.9951 0.2375 0.9627
O ×1 at 0.7044 0.0231 0.0221
O ×1 at 0.6520 0.9279 0.7236
Volume 266.1 Å³ per formula unit, formation energy -1317 kcal/mol